## Polymorphs of Na3CaTaSiP2O12 (calculated, from a machine-learned potential, ±7 meV/atom)

a) Cc, 256.2 Å³ per formula unit, energy above the lowest 13 meV/atom
   Na: 6 to 7 O at 2.26–2.89 Å
   Ca: 6 O at 2.11–2.37 Å
   Ta: 6 O at 1.92–2.15 Å
   Si: 4 O at 1.56–1.72 Å
   P: 4 O at 1.48–1.61 Å
   O: 0 to 1 Si at 1.56–1.72 Å, 0 to 3 Na at 2.26–2.89 Å, 0 to 1 Ca at 2.11–2.37 Å, 0 to 1 P at 1.48–1.61 Å, 0 to 1 Ta at 1.92–2.15 Å
b) Cc, 252.9 Å³ per formula unit, energy above the lowest 0 meV/atom
   Na: 5 to 8 O at 2.20–3.02 Å
   Ca: 6 to 7 O at 2.13–3.09 Å
   Ta: 6 O at 1.89–2.13 Å
   Si: 4 O at 1.56–1.77 Å
   P: 4 O at 1.48–1.60 Å
   O: 0 to 1 Si at 1.56–1.77 Å, 0 to 3 Na at 2.20–3.02 Å, 0 to 1 Ca at 2.13–3.09 Å, 0 to 1 P at 1.48–1.60 Å, 0 to 1 Ta at 1.89–2.13 Å

---

## Polymorphs of Na3CaZnSc3Si8O24

1) P2/c, 492.7 Å³ per formula unit, energy above the lowest 256 meV/atom
   Na: 6 O at 2.33–2.61 Å
   Ca: 6 O at 2.27–2.50 Å
   Sc: 6 O at 2.03–2.27 Å
   Zn: 6 O at 2.02–2.33 Å
   Si: 4 O at 1.60–1.69 Å
   O: 1 to 2 Si at 1.60–1.69 Å, 0 to 1 Na at 2.33–2.61 Å, 0 to 1 Zn at 2.02–2.33 Å, 0 to 1 Ca at 2.27–2.50 Å, 0 to 2 Sc at 2.03–2.27 Å
2) P2, 447.6 Å³ per formula unit, energy above the lowest 0 meV/atom
   Na: 8 O at 2.38–2.88 Å
   Ca: 8 O at 2.33–2.81 Å
   Sc: 6 O at 2.00–2.19 Å
   Zn: 6 O at 2.05–2.14 Å
   Si: 4 O at 1.58–1.67 Å
   O: 1 to 2 Si at 1.58–1.67 Å, 0 to 2 Sc at 2.00–2.19 Å, 0 to 2 Na at 2.38–2.88 Å, 0 to 1 Zn at 2.05–2.14 Å, 0 to 1 Ca at 2.33–2.81 Å

---

## Polymorphs of Na3CaZrP3O12

a) Cc, 262.2 Å³ per formula unit, energy above the lowest 1 meV/atom
   Na: 6 to 8 O at 2.34–3.04 Å
   Ca: 6 O at 2.16–2.37 Å
   Zr: 6 O at 2.01–2.18 Å
   P: 4 O at 1.49–1.58 Å
   O: 1 P at 1.49–1.58 Å, 1 to 3 Na at 2.34–3.04 Å, 0 to 1 Ca at 2.16–2.37 Å, 0 to 1 Zr at 2.01–2.18 Å
b) Cc, 259.1 Å³ per formula unit, energy above the lowest 0 meV/atom
   Na: 6 to 8 O at 2.23–3.03 Å
   Ca: 6 O at 2.17–2.46 Å
   Zr: 6 to 7 O at 2.04–2.30 Å
   P: 4 O at 1.50–1.59 Å
   O: 1 P at 1.50–1.59 Å, 0 to 1 Ca at 2.17–2.46 Å, 0 to 3 Na at 2.23–3.03 Å, 0 to 1 Zr at 2.04–2.30 Å